## Crystal structure (computed, machine-learned potential, ±0.03 eV/atom)

### LiCoNiF6
Space group P4_2nm (No. 102), 18 atoms in the conventional cell
Cell: a = 4.570 Å, c = 9.013 Å
Li ×2 at 0.5000 0.5000 0.1679
Co ×2 at 0.5000 0.5000 0.4996
Ni ×2 at 0.5000 0.5000 0.8343
F ×4 at 0.1942 0.8058 0.1616
F ×4 at 0.8041 0.1959 0.8392
F ×4 at 0.2083 0.7917 0.4983
Volume 94.1 Å³ per formula unit, formation energy −2.409 eV/atom
Same arrangement of atoms: LiNiRhF6, CrTiNbO6, FeTiNbO6, CrFeTeO6


## Crystal structures (±0.05 eV per atom)

### LiMn2B2O6
Space group P1 (No. 1), 22 atoms in the conventional cell
Cell: a = 5.178 Å, b = 5.636 Å, c = 7.926 Å, α = 77.69 °, β = 88.38 °, γ = 89.58 °
Li ×1 at 0.3611 0.0704 0.2464
Li ×1 at 0.6399 0.9217 0.7531
Mn ×1 at 0.1586 0.1983 0.5504
Mn ×1 at 0.3252 0.3775 0.8965
Mn ×1 at 0.7118 0.6479 0.0980
Mn ×1 at 0.8285 0.7700 0.4584
B ×1 at 0.8430 0.1492 0.1023
B ×1 at 0.6752 0.3103 0.4224
B ×1 at 0.2989 0.6799 0.5764
B ×1 at 0.1869 0.8664 0.9029
O ×1 at 0.0996 0.1644 0.0935
O ×1 at 0.3006 0.0632 0.7878
O ×1 at 0.7854 0.1295 0.5439
O ×1 at 0.4204 0.3236 0.3879
O ×1 at 0.8348 0.4838 0.3232
O ×1 at 0.3542 0.6994 0.9952
O ×1 at 0.6807 0.3422 0.0342
O ×1 at 0.1127 0.4991 0.6220
O ×1 at 0.5365 0.6497 0.6405
O ×1 at 0.2090 0.8947 0.4725
O ×1 at 0.7091 0.9384 0.1933
O ×1 at 0.9275 0.8203 0.8992
Volume 113.0 Å³ per formula unit, formation energy -26.15 eV per formula unit

---

### InC6
Space group Pm-3m (No. 221), 7 atoms in the conventional cell
Cell: a = 5.783 Å
In ×1 at 0.5000 0.5000 0.5000
C ×6 at 0.8905 0.5000 0.5000
Volume 193.4 Å³ per formula unit, formation energy 17.65 eV per formula unit

---

### LiZrCu2
Space group Fm-3m (No. 225), 16 atoms in the conventional cell
Cell: a = 6.231 Å
Li ×4 at 0.5000 0.5000 0.0000
Zr ×4 at 0.5000 0.0000 0.0000
Cu ×8 at 0.7500 0.7500 0.7500
Volume 60.5 Å³ per formula unit, formation energy 0.09 eV per formula unit
Same arrangement of atoms: Lu2OsAg, NbTc2Ge, Mg2IrPd, Ta2FeOs

---

### Nb7Ni6
Space group R-3m (No. 166), 39 atoms in the conventional cell
Cell: a = 4.906 Å, c = 26.843 Å
Nb ×3 at 0.3333 0.6667 0.6667
Nb ×6 at 0.0000 0.0000 0.8353
Nb ×6 at 0.6667 0.3333 0.9874
Nb ×6 at 0.6667 0.3333 0.8822
Ni ×18 at 0.6723 0.8361 0.7451
Volume 186.5 Å³ per formula unit, formation energy -2.91 eV per formula unit
Same arrangement of atoms: Nb7Co6, Ta7Fe6

---

### CsMnH4O2F4
Space group C2/c (No. 15), 48 atoms in the conventional cell
Cell: a = 11.916 Å, b = 6.494 Å, c = 9.226 Å, β = 122.57 °
Cs ×4 at 0.0000 0.7786 0.2500
Mn ×4 at 0.7500 0.2500 0.0000
H ×8 at 0.8293 0.4023 0.3269
H ×8 at 0.0468 0.7198 0.6470
O ×8 at 0.8729 0.3544 0.2686
F ×8 at 0.9025 0.8329 0.5100
F ×8 at 0.7329 0.9876 0.0639
Volume 150.4 Å³ per formula unit, formation energy -24.49 eV per formula unit

---

### RbBiH24C8As6N2S12
Space group R-3 (No. 148), 162 atoms in the conventional cell
Cell: a = 9.739 Å, c = 27.917 Å
Rb ×3 at 0.6667 0.3333 0.8333
Bi ×3 at 0.3333 0.6667 0.6667
As ×18 at 0.7141 0.5501 0.9731
H ×18 at 0.5706 0.7210 0.8562
H ×18 at 0.0879 0.5710 0.8507
H ×18 at 0.1799 0.5354 0.8006
H ×18 at 0.4487 0.7595 0.9229
C ×18 at 0.1570 0.1260 0.8272
C ×6 at 0.3333 0.6667 0.9106
S ×18 at 0.4865 0.3825 0.9307
S ×18 at 0.3161 0.4230 0.7257
N ×6 at 0.0000 0.0000 0.8095
Volume 764.4 Å³ per formula unit, formation energy -12.21 eV per formula unit

---

### Tm4PdCd
Space group F-43m (No. 216), 96 atoms in the conventional cell
Cell: a = 13.404 Å
Tm ×16 at 0.1053 0.6053 0.1053
Tm ×24 at 0.9385 0.7500 0.2500
Tm ×24 at 0.3156 0.5000 0.0000
Cd ×16 at 0.8316 0.3316 0.3316
Pd ×16 at 0.3955 0.3955 0.3955
Volume 150.5 Å³ per formula unit, formation energy -2.83 eV per formula unit
Same arrangement of atoms: MgLa4Ir, MgY4Pd, MgDy4Ir, MgDy4Ru

---

### In3Ge
Space group Fm-3m (No. 225), 16 atoms in the conventional cell
Cell: a = 7.255 Å
In ×8 at 0.2500 0.2500 0.2500
In ×4 at 0.5000 0.5000 0.5000
Ge ×4 at 0.0000 0.5000 0.5000
Volume 95.5 Å³ per formula unit, formation energy 0.60 eV per formula unit
Same arrangement of atoms: Hg3Sb, K3Sr, Os3O